# Ternary oxides from TeO2 and oxides of the lanthanides (calculated, machine-learned potential, ±14 kcal/mol)

element,reaction,reaction energy per formula unit formed (kcal/mol)
Dy,Dy2O3 + 5 TeO2 -> Dy2Te5O13,-52
Ho,Ho2O3 + 5 TeO2 -> Ho2Te5O13,-51
Er,Er2O3 + 5 TeO2 -> Er2Te5O13,-50
Tm,Tm2O3 + 5 TeO2 -> Tm2Te5O13,-48
Lu,Lu2O3 + 5 TeO2 -> Lu2Te5O13,-40

* * *

# Relaxed crystal structures (±0.7 kcal/mol per atom)

### Ca4Nb2O9
Space group P1 (No. 1), 60 atoms in the conventional cell
Cell: a = 7.970 Å, b = 9.717 Å, c = 11.274 Å, α = 72.49 °, β = 88.53 °, γ = 67.10 °
Ca ×1 at 0.8388 0.8274 0.1685; neighbours 6 O at 2.23–2.30 Å
Ca ×1 at 0.7014 0.5226 0.2399; neighbours 8 O at 2.33–3.01 Å
Ca ×1 at 0.2217 0.5313 0.2162; neighbours 8 O at 2.25–3.07 Å
Ca ×1 at 0.4940 0.5074 0.4981; neighbours 6 O at 2.23–2.30 Å
Ca ×1 at 0.4644 0.1273 0.0992; neighbours 8 O at 2.31–2.89 Å
Ca ×1 at 0.9465 0.1503 0.0971; neighbours 8 O at 2.28–2.99 Å
Ca ×1 at 0.1684 0.1667 0.3319; neighbours 6 O at 2.25–2.34 Å
Ca ×1 at 0.3911 0.1787 0.5668; neighbours 8 O at 2.23–3.05 Å
Ca ×1 at 0.8694 0.2032 0.5567; neighbours 8 O at 2.34–2.76 Å
Ca ×1 at 0.1666 0.1652 0.8316; neighbours 6 O at 2.25–2.33 Å
Ca ×1 at 0.1083 0.8065 0.4476; neighbours 8 O at 2.24–3.06 Å
Ca ×1 at 0.6341 0.8130 0.4254; neighbours 8 O at 2.34–3.06 Å
Ca ×1 at 0.0421 0.8414 0.9060; neighbours 8 O at 2.25–2.89 Å
Ca ×1 at 0.5483 0.8609 0.9027; neighbours 8 O at 2.29–3.01 Å
Ca ×1 at 0.7897 0.4665 0.7652; neighbours 8 O at 2.26–3.06 Å
Ca ×1 at 0.2965 0.4815 0.7592; neighbours 8 O at 2.24–2.84 Å
Nb ×1 at 0.9977 0.4842 0.0005; neighbours 6 O at 1.88–2.22 Å
Nb ×1 at 0.3220 0.8366 0.1739; neighbours 6 O at 1.88–2.40 Å
Nb ×1 at 0.6548 0.1800 0.3252; neighbours 6 O at 1.94–2.33 Å
Nb ×1 at 0.0118 0.4957 0.4915; neighbours 6 O at 1.88–2.41 Å
Nb ×1 at 0.3332 0.8511 0.6644; neighbours 6 O at 1.86–2.27 Å
Nb ×1 at 0.8445 0.8265 0.6697; neighbours 6 O at 1.88–2.17 Å
Nb ×1 at 0.6715 0.1634 0.8296; neighbours 6 O at 1.94–2.18 Å
Nb ×1 at 0.4903 0.5065 0.9887; neighbours 6 O at 1.91–2.16 Å
O ×1 at 0.7840 0.4325 0.0049; neighbours 2 Nb at 1.95–2.16 Å, 3 Ca at 2.42–3.01 Å
O ×1 at 0.4866 0.6667 0.0556; neighbours 2 Nb at 1.91–2.40 Å, 2 Ca at 2.34–2.40 Å
O ×1 at 0.1149 0.8133 0.1063; neighbours 1 Nb at 1.95 Å, 4 Ca at 2.25–2.99 Å
O ×1 at 0.3869 0.6302 0.2969; neighbours 1 Nb at 1.94 Å, 4 Ca at 2.23–3.06 Å
O ×1 at 0.5155 0.3641 0.1806; neighbours 2 Nb at 1.97–2.15 Å, 3 Ca at 2.38–2.89 Å
O ×1 at 0.7543 0.0564 0.2141; neighbours 1 Nb at 1.94 Å, 3 Ca at 2.27–2.42 Å
O ×1 at 0.9223 0.5972 0.1206; neighbours 1 Nb at 1.93 Å, 3 Ca at 2.30–2.41 Å
O ×1 at 0.1506 0.2947 0.1199; neighbours 1 Nb at 1.88 Å, 4 Ca at 2.32–3.05 Å
O ×1 at 0.3044 0.0099 0.0265; neighbours 1 Nb at 1.94 Å, 4 Ca at 2.27–2.85 Å
O ×1 at 0.4741 0.0887 0.3608; neighbours 1 Nb at 1.94 Å, 4 Ca at 2.25–2.86 Å
O ×1 at 0.5633 0.8256 0.2215; neighbours 1 Nb at 1.96 Å, 4 Ca at 2.27–2.65 Å
O ×1 at 0.1545 0.3729 0.3962; neighbours 1 Nb at 1.88 Å, 3 Ca at 2.29–2.46 Å
O ×1 at 0.1790 0.9613 0.2684; neighbours 1 Nb at 1.88 Å, 3 Ca at 2.29–2.44 Å
O ×1 at 0.7682 0.5110 0.4432; neighbours 1 Nb at 1.97 Å, 4 Ca at 2.27–2.67 Å
O ×1 at 0.8627 0.2392 0.3198; neighbours 1 Nb at 1.95 Å, 4 Ca at 2.25–2.88 Å
O ×1 at 0.0253 0.3229 0.6376; neighbours 1 Nb at 1.94 Å, 4 Ca at 2.27–2.91 Å
O ×1 at 0.1840 0.0398 0.5458; neighbours 1 Nb at 1.86 Å, 4 Ca at 2.34–3.06 Å
O ×1 at 0.4113 0.7371 0.5464; neighbours 1 Nb at 1.92 Å, 3 Ca at 2.30–2.44 Å
O ×1 at 0.5791 0.2765 0.4569; neighbours 1 Nb at 1.95 Å, 3 Ca at 2.23–2.34 Å
O ×1 at 0.8166 0.9655 0.4992; neighbours 2 Nb at 1.95–2.33 Å, 3 Ca at 2.41–2.76 Å
O ×1 at 0.9440 0.7049 0.3700; neighbours 1 Nb at 1.95 Å, 4 Ca at 2.23–3.07 Å
O ×1 at 0.1079 0.7707 0.6863; neighbours 2 Nb at 1.95–2.20 Å, 3 Ca at 2.49–2.75 Å
O ×1 at 0.2154 0.5231 0.5582; neighbours 1 Nb at 1.95 Å, 4 Ca at 2.24–3.05 Å
O ×1 at 0.8072 0.0227 0.7309; neighbours 2 Nb at 2.00–2.13 Å, 2 Ca at 2.39–2.46 Å
O ×1 at 0.8478 0.6618 0.6139; neighbours 2 Nb at 1.88–2.41 Å, 2 Ca at 2.33–2.44 Å
O ×1 at 0.4359 0.1726 0.7738; neighbours 1 Nb at 1.96 Å, 4 Ca at 2.25–2.72 Å
O ×1 at 0.5503 0.8980 0.6664; neighbours 2 Nb at 1.96–2.17 Å, 3 Ca at 2.42–3.06 Å
O ×1 at 0.6975 0.9840 0.9752; neighbours 1 Nb at 1.95 Å, 4 Ca at 2.27–2.77 Å
O ×1 at 0.8535 0.7127 0.8527; neighbours 2 Nb at 2.01–2.22 Å, 3 Ca at 2.45–3.06 Å
O ×1 at 0.0786 0.4104 0.8612; neighbours 1 Nb at 1.91 Å, 3 Ca at 2.27–2.36 Å
O ×1 at 0.2567 0.9192 0.8068; neighbours 1 Nb at 1.91 Å, 3 Ca at 2.27–2.37 Å
O ×1 at 0.4838 0.6194 0.8167; neighbours 2 Nb at 1.91–2.27 Å, 3 Ca at 2.47–3.01 Å
O ×1 at 0.6241 0.3581 0.6949; neighbours 1 Nb at 1.94 Å, 4 Ca at 2.26–2.73 Å
O ×1 at 0.8934 0.1696 0.8913; neighbours 1 Nb at 1.95 Å, 4 Ca at 2.25–2.89 Å
O ×1 at 0.5295 0.3139 0.9412; neighbours 2 Nb at 2.01–2.18 Å, 2 Ca at 2.34–2.48 Å
O ×1 at 0.2297 0.5597 0.9836; neighbours 2 Nb at 1.93–2.22 Å, 3 Ca at 2.44–2.84 Å
Volume 190.7 Å³ per formula unit, formation energy −1120 kcal/mol

### N2S2O
Space group P2_1/c (No. 14), 40 atoms in the conventional cell
Cell: a = 10.241 Å, b = 8.036 Å, c = 8.468 Å, β = 113.37 °
S ×4 at 0.7614 0.4500 0.3276; neighbours 2 O at 1.42 Å, 2 N at 1.61 Å
S ×4 at 0.5281 0.2744 0.0902; neighbours 2 N at 1.55–1.57 Å
S ×4 at 0.7176 0.9954 0.2865; neighbours 2 N at 1.59 Å
S ×4 at 0.9618 0.2161 0.3131; neighbours 2 N at 1.55–1.56 Å
N ×4 at 0.6296 0.4292 0.1437; neighbours 2 S at 1.57–1.61 Å
N ×4 at 0.5817 0.1048 0.1799; neighbours 2 S at 1.55–1.59 Å
N ×4 at 0.8724 0.0658 0.3269; neighbours 2 S at 1.55–1.59 Å
N ×4 at 0.8960 0.3946 0.2855; neighbours 2 S at 1.56–1.62 Å
O ×4 at 0.7769 0.6235 0.3648; neighbours 1 S at 1.42 Å
O ×4 at 0.7453 0.3399 0.4526; neighbours 1 S at 1.44 Å
Volume 80.0 Å³ per formula unit, formation energy 23 kcal/mol

### TiSO6
Space group Pna2_1 (No. 33), 32 atoms in the conventional cell
Cell: a = 11.822 Å, b = 7.853 Å, c = 5.077 Å
Ti ×4 at 0.8925 0.0251 0.2670; neighbours 6 O at 1.71–2.22 Å
S ×4 at 0.7868 0.2196 0.7533; neighbours 4 O at 1.43–1.50 Å
O ×4 at 0.0105 0.9861 0.0171; neighbours 2 Ti at 1.71–1.91 Å
O ×4 at 0.3795 0.1647 0.7861; neighbours 1 S at 1.43 Å
O ×4 at 0.8254 0.8052 0.2976; neighbours 1 S at 1.50 Å, 1 Ti at 1.91 Å
O ×4 at 0.7790 0.1526 0.4781; neighbours 1 S at 1.50 Å, 1 Ti at 1.99 Å
O ×4 at 0.2903 0.4241 0.9390; neighbours 1 S at 1.47 Å, 1 Ti at 2.10 Å
O ×4 at 0.5434 0.7890 0.7118; neighbours 1 Ti at 2.22 Å
Volume 117.8 Å³ per formula unit, formation energy −295 kcal/mol

* * *

# Ternary oxides from Rb2O and oxides of group 13 (±6 kJ/mol)

element  reaction                 reaction energy per formula unit formed (kJ/mol)
B        B2O3 + Rb2O → 2 RbBO2    −177
Al       Al2O3 + Rb2O → 2 RbAlO2  −112
Ga       Ga2O3 + Rb2O → 2 RbGaO2  −76
Tl       Tl2O3 + Rb2O → 2 RbTlO2  −94

* * *

# Relaxed crystal structures (±0.03 eV/atom)

Mg3Fe22O36
Space group P-1 (No. 2), 61 atoms in the conventional cell
Cell: a = 5.012 Å, b = 5.451 Å, c = 24.920 Å, α = 86.12 °, β = 89.96 °, γ = 62.71 °
Mg ×2 at 0.7662 0.4672 0.0284
Mg ×1 at 0.0000 0.0000 0.0000
Fe ×2 at 0.8664 0.2635 0.8894
Fe ×2 at 0.1484 0.7035 0.8566
Fe ×2 at 0.1991 0.5995 0.7244
Fe ×2 at 0.4759 0.0454 0.6897
Fe ×2 at 0.5362 0.9279 0.8063
Fe ×2 at 0.5286 0.9415 0.5585
Fe ×2 at 0.8117 0.3731 0.7727
Fe ×2 at 0.8062 0.3871 0.5243
Fe ×2 at 0.8642 0.2705 0.6413
Fe ×2 at 0.8582 0.2840 0.3929
Fe ×2 at 0.5166 0.9728 0.0635
O ×2 at 0.8773 0.5501 0.8408
O ×2 at 0.3688 0.6501 0.7900
O ×2 at 0.4455 0.4033 0.9026
O ×2 at 0.2369 0.2182 0.7578
O ×2 at 0.3135 0.9770 0.8721
O ×2 at 0.2071 0.8887 0.6750
O ×2 at 0.8065 0.0821 0.8220
O ×2 at 0.6977 0.9932 0.6242
O ×2 at 0.7733 0.7555 0.7389
O ×2 at 0.5670 0.5598 0.5922
O ×2 at 0.6431 0.3218 0.7071
O ×2 at 0.5369 0.2311 0.5093
O ×2 at 0.1335 0.4265 0.6563
O ×2 at 0.0273 0.3356 0.4586
O ×2 at 0.1034 0.0977 0.5735
O ×2 at 0.5659 0.2157 0.0100
O ×2 at 0.0232 0.3089 0.9575
O ×2 at 0.0891 0.1209 0.0728
Volume 603.4 Å³ per formula unit, formation energy -1.830 eV/atom

Bi2P4O13
Space group C2/c (No. 15), 76 atoms in the conventional cell
Cell: a = 11.932 Å, b = 6.847 Å, c = 13.227 Å, β = 106.60 °
Bi ×8 at 0.8042 0.5008 0.4396
P ×8 at 0.9893 0.8595 0.1369
P ×8 at 0.7308 0.4957 0.1597
O ×4 at 0.5000 0.2685 0.2500
O ×8 at 0.5018 0.1971 0.4348
O ×8 at 0.6128 0.4964 0.3933
O ×8 at 0.5968 0.5033 0.1580
O ×8 at 0.6981 0.0057 0.7264
O ×8 at 0.7517 0.6804 0.5980
O ×8 at 0.7503 0.3257 0.5994
Volume 258.9 Å³ per formula unit, formation energy -2.199 eV/atom

Na5Sn2Ta2Si5PO24
Space group P1 (No. 1), 117 atoms in the conventional cell
Cell: a = 8.871 Å, b = 8.871 Å, c = 22.025 Å, α = 90.04 °, β = 90.13 °, γ = 120.00 °
Na: neighbours 6 to 8 O at 2.30–3.04 Å
Ta: neighbours 6 O at 1.87–2.07 Å
Si: neighbours 4 O at 1.58–1.65 Å
Sn: neighbours 6 O at 1.96–2.18 Å
P: neighbours 4 O at 1.51–1.55 Å
O: neighbours 0 to 1 Si at 1.58–1.65 Å, 0 to 1 Sn at 1.96–2.18 Å, 0 to 3 Na at 2.30–3.04 Å, 0 to 1 Ta at 1.87–2.07 Å, 0 to 1 P at 1.51–1.55 Å
Volume 500.4 Å³ per formula unit, formation energy -2.747 eV/atom

* * *

# Ternary oxides from Bi2O3 and oxides of the alkaline earth metals (±3 kcal/mol)

element  reaction                   reaction energy per formula unit formed (kcal/mol)
Ca       2 CaO + Bi2O3 -> Ca2Bi2O5  -7
Sr       2 SrO + Bi2O3 -> Sr2Bi2O5  -23
Ba       2 BaO + Bi2O3 -> Ba2Bi2O5  -35

* * *

# Ternary oxides from Sc2O3 and oxides of group 13 (±0.08 eV)

element	reaction	reaction energy per formula unit formed (eV)
B	B2O3 + Sc2O3 → 2 ScBO3	−0.40
Al	Al2O3 + Sc2O3 → 2 ScAlO3	0.10
Ga	Ga2O3 + Sc2O3 → 2 ScGaO3	−0.01
Tl	Tl2O3 + Sc2O3 → 2 TlScO3	0.22